# Relaxed crystal structures (calculated, ±0.03 eV/atom)

Li4CrSbTe2O12
Space group P1 (No. 1), 20 atoms in the conventional cell
Cell: a = 5.038 Å, b = 5.310 Å, c = 7.318 Å, α = 94.03 °, β = 90.00 °, γ = 90.01 °
Li ×1 at 0.0042 0.4245 0.2682; neighbours 6 O at 1.88–2.46 Å
Li ×1 at 0.4953 0.9425 0.7986; neighbours 6 O at 1.91–2.38 Å
Li ×1 at 0.9984 0.4028 0.8046; neighbours 6 O at 1.95–2.19 Å
Li ×1 at 0.5044 0.0525 0.2124; neighbours 6 O at 1.88–2.43 Å
Cr ×1 at 0.0016 0.9882 0.0008; neighbours 6 O at 1.95–2.02 Å
Sb ×1 at 0.4986 0.5007 0.5050; neighbours 6 O at 1.94–1.98 Å
Te ×1 at 0.9978 0.9939 0.5006; neighbours 6 O at 1.87–1.95 Å
Te ×1 at 0.5027 0.5018 0.0025; neighbours 6 O at 1.88–1.96 Å
O ×1 at 0.3030 0.1893 0.4258; neighbours 1 Te at 1.95 Å, 2 Li at 1.96–2.31 Å, 1 Sb at 1.98 Å
O ×1 at 0.1263 0.0143 0.7409; neighbours 1 Te at 1.87 Å, 2 Li at 1.95–2.18 Å, 1 Cr at 2.02 Å
O ×1 at 0.3293 0.8126 0.0547; neighbours 2 Li at 1.88–2.21 Å, 1 Te at 1.88 Å, 1 Cr at 1.95 Å
O ×1 at 0.1793 0.6854 0.4294; neighbours 1 Te at 1.92 Å, 1 Li at 1.96 Å, 1 Sb at 1.98 Å
O ×1 at 0.8042 0.6804 0.9310; neighbours 1 Te at 1.88 Å, 2 Li at 1.95–2.34 Å, 1 Cr at 1.95 Å
O ×1 at 0.3628 0.5115 0.7534; neighbours 1 Sb at 1.94 Å, 1 Te at 1.96 Å, 2 Li at 1.97–2.38 Å
O ×1 at 0.6318 0.4932 0.2521; neighbours 2 Li at 1.92–2.42 Å, 1 Te at 1.94 Å, 1 Sb at 1.97 Å
O ×1 at 0.1966 0.3165 0.0569; neighbours 3 Li at 1.88–2.43 Å, 1 Te at 1.89 Å, 1 Cr at 2.02 Å
O ×1 at 0.8221 0.3159 0.5651; neighbours 1 Te at 1.95 Å, 1 Sb at 1.97 Å, 2 Li at 1.99–2.46 Å
O ×1 at 0.6866 0.1964 0.9408; neighbours 1 Te at 1.89 Å, 3 Li at 1.91–2.36 Å, 1 Cr at 2.00 Å
O ×1 at 0.8753 0.0117 0.2596; neighbours 1 Te at 1.88 Å, 2 Li at 1.92–2.28 Å, 1 Cr at 1.99 Å
O ×1 at 0.6798 0.8236 0.5688; neighbours 1 Te at 1.92 Å, 1 Sb at 1.97 Å, 1 Li at 1.99 Å
Volume 195.3 Å³ per formula unit, formation energy -1.803 eV/atom

Li4Cr3V2Sb3O16
Space group P1 (No. 1), 28 atoms in the conventional cell
Cell: a = 5.941 Å, b = 6.068 Å, c = 9.567 Å, α = 91.13 °, β = 90.13 °, γ = 118.68 °
Li ×1 at 0.3187 0.6439 0.9039; neighbours 4 O at 1.95–2.15 Å
Li ×1 at 0.9929 0.0194 0.9986; neighbours 4 O at 1.78–2.06 Å
Li ×1 at 0.9982 0.0378 0.4906; neighbours 4 O at 1.73–2.06 Å
Li ×1 at 0.6614 0.3300 0.3815; neighbours 4 O at 1.99–2.05 Å
V ×1 at 0.3563 0.6786 0.4775; neighbours 6 O at 1.95–2.24 Å
V ×1 at 0.6757 0.3182 0.9891; neighbours 6 O at 1.92–2.19 Å
Cr ×1 at 0.1670 0.3384 0.2162; neighbours 6 O at 2.00–2.04 Å
Cr ×1 at 0.6625 0.8319 0.2133; neighbours 6 O at 1.99–2.03 Å
Cr ×1 at 0.8317 0.1698 0.7158; neighbours 6 O at 1.95–2.08 Å
Sb ×1 at 0.1678 0.8331 0.2121; neighbours 6 O at 1.98–2.03 Å
Sb ×1 at 0.3469 0.1758 0.7152; neighbours 6 O at 1.97–2.03 Å
Sb ×1 at 0.8399 0.6726 0.7039; neighbours 6 O at 2.10–2.44 Å
O ×1 at 0.1748 0.3336 0.6076; neighbours 1 Li at 1.92 Å, 1 Sb at 2.00 Å, 1 Cr at 2.08 Å, 1 V at 2.24 Å
O ×1 at 0.4841 0.5299 0.3373; neighbours 1 V at 1.95 Å, 1 Li at 2.00 Å, 2 Cr at 2.02 Å
O ×1 at 0.3286 0.6604 0.1082; neighbours 1 Li at 1.95 Å, 1 Sb at 1.98 Å, 2 Cr at 2.00–2.02 Å
O ×1 at 0.0025 0.0066 0.3105; neighbours 1 Li at 1.73 Å, 1 Sb at 1.98 Å, 2 Cr at 1.99 Å
O ×1 at 0.0147 0.0186 0.8129; neighbours 1 Li at 1.78 Å, 1 Cr at 1.97 Å, 2 Sb at 1.98–2.10 Å
O ×1 at 0.6824 0.8578 0.5885; neighbours 1 Li at 1.92 Å, 1 V at 2.00 Å, 1 Cr at 2.04 Å, 1 Sb at 2.10 Å
O ×1 at 0.0444 0.5359 0.3403; neighbours 1 Sb at 2.03 Å, 1 Cr at 2.04 Å, 1 Li at 2.05 Å, 1 V at 2.08 Å
O ×1 at 0.4787 0.9629 0.3348; neighbours 1 Sb at 1.99 Å, 1 Cr at 1.99 Å, 1 Li at 1.99 Å, 1 V at 2.06 Å
O ×1 at 0.8302 0.1578 0.1100; neighbours 1 Li at 1.88 Å, 1 V at 2.01 Å, 2 Cr at 2.02 Å
O ×1 at 0.1788 0.8647 0.5892; neighbours 2 Sb at 2.03–2.10 Å, 1 Li at 2.06 Å, 1 V at 2.15 Å
O ×1 at 0.5136 0.0230 0.8315; neighbours 1 Sb at 2.00 Å, 1 Cr at 2.01 Å, 1 Li at 2.15 Å, 1 V at 2.15 Å
O ×1 at 0.9519 0.4379 0.8588; neighbours 1 V at 1.92 Å, 1 Cr at 1.95 Å, 1 Li at 1.96 Å, 1 Sb at 2.38 Å
O ×1 at 0.6454 0.2875 0.5925; neighbours 2 Sb at 1.97–2.29 Å, 1 Cr at 1.98 Å, 1 Li at 2.04 Å
O ×1 at 0.3173 0.1499 0.1054; neighbours 1 Li at 1.97 Å, 1 Sb at 1.99 Å, 1 Cr at 2.04 Å, 1 V at 2.19 Å
O ×1 at 0.4867 0.4404 0.8629; neighbours 1 Li at 1.96 Å, 2 Sb at 1.97–2.44 Å, 1 V at 2.02 Å
O ×1 at 0.8465 0.6835 0.0996; neighbours 1 Sb at 1.98 Å, 1 Cr at 2.03 Å, 1 Li at 2.06 Å, 1 V at 2.19 Å
Volume 302.5 Å³ per formula unit, formation energy -2.079 eV/atom